# Polymorphs of Ar (calculated, from a machine-learned potential, ±7 meV/atom)

1) Fm-3m, 36.9 Å³ per formula unit, relative energy 0 meV/atom

2) P6_3/mmc, 36.3 Å³ per formula unit, relative energy 0 meV/atom

---

# Polymorphs of As

a) Pm-3m, 19.4 Å³ per formula unit, energy above the lowest 127 meV/atom; a = 2.687 Å
   As (0.000, 0.000, 0.000): 6 As at 2.69 Å
b) Imm2, 22.2 Å³ per formula unit, energy above the lowest 350 meV/atom; a = 3.367 Å, b = 9.513 Å, c = 4.152 Å
   As (0.500, 0.130, 0.213): 3 As at 2.47–2.57 Å
   As (0.000, 0.000, 0.575): 4 As at 2.57 Å
c) Cmce, 22.5 Å³ per formula unit, energy above the lowest 4 meV/atom; a = 3.652 Å, b = 10.871 Å, c = 4.532 Å
   As (0.000, 0.390, 0.065): 3 As at 2.47 Å
d) P-3m1, 24.3 Å³ per formula unit, energy above the lowest 16 meV/atom; a = 3.575 Å, c = 4.391 Å
   As (0.333, 0.667, 0.343): 3 As at 2.48 Å
e) R-3m, 21.4 Å³ per formula unit, energy above the lowest 0 meV/atom; a = 3.742 Å, c = 10.567 Å
   As (0.333, 0.667, 0.894): 3 As at 2.52 Å